Polymorphs of NaMg6SbO8 (computed, ±7 meV/atom)

1) Pm, 175.1 Å³ per formula unit, relative energy 0 meV/atom; a = 4.175 Å, b = 4.175 Å, c = 10.045 Å, β = 90.3 °
   Na: 5 O at 2.28–2.66 Å
   Mg: 5 to 6 O at 1.96–2.35 Å
   Sb: 5 O at 2.11–2.19 Å
   O: 1 to 6 Mg at 1.96–2.35 Å, 0 to 2 Na at 2.28–2.66 Å, 0 to 2 Sb at 2.11–2.19 Å

2) Pmm2, 174.3 Å³ per formula unit, relative energy 72 meV/atom; a = 4.158 Å, b = 8.383 Å, c = 5.000 Å
   Na: 6 O at 2.12–2.69 Å
   Mg: 5 O at 1.96–2.34 Å
   Sb: 5 O at 2.02–2.11 Å
   O: 3 to 5 Mg at 1.96–2.34 Å, 0 to 2 Sb at 2.02–2.11 Å, 0 to 2 Na at 2.12–2.69 Å